Crystal structures (calculated, from a machine-learned potential, ±1.5 kcal/mol per atom)

UCu2Sn2
Space group P4/nmm (No. 129), 10 atoms in the conventional cell, origin choice 2
Cell: a = 4.351 Å, c = 10.528 Å
U ×2 at 0.2500 0.2500 0.2418; neighbours 9 Sn at 3.30–3.91 Å, 8 Cu at 3.33–3.35 Å, 4 U at 4.35 Å
Cu ×2 at 0.2500 0.7500 0.0000; neighbours 4 Sn at 2.57 Å, 4 Cu at 3.08 Å, 4 U at 3.35 Å
Cu ×2 at 0.2500 0.2500 0.6368; neighbours 5 Sn at 2.46–2.61 Å, 4 U at 3.33 Å
Sn ×2 at 0.2500 0.7500 0.5000; neighbours 4 Cu at 2.61 Å, 4 Sn at 3.08 Å, 4 U at 3.48 Å
Sn ×2 at 0.2500 0.2500 0.8704; neighbours 5 Cu at 2.46–2.57 Å, 5 U at 3.30–3.91 Å
Volume 99.7 Å³ per formula unit, formation energy -27 kcal/mol

K2ZrTe3
Space group P2_1/c (No. 14), 24 atoms in the conventional cell
Cell: a = 9.094 Å, b = 13.985 Å, c = 6.920 Å, β = 105.97 °
K ×4 at 0.8401 0.0405 0.1639; neighbours 7 Te at 3.48–4.06 Å, 5 K at 4.16–4.97 Å, 3 Zr at 4.22–4.72 Å
K ×4 at 0.6010 0.1370 0.5587; neighbours 6 Te at 3.37–3.82 Å, 2 Zr at 4.10–4.23 Å, 6 K at 4.16–4.97 Å
Zr ×4 at 0.2075 0.2511 0.1912; neighbours 6 Te at 2.80–3.03 Å, 2 Zr at 3.46 Å, 5 K at 4.10–4.72 Å
Te ×4 at 0.2239 0.0825 0.4240; neighbours 2 Zr at 2.84–3.00 Å, 4 K at 3.38–3.51 Å
Te ×4 at 0.9632 0.1865 0.8322; neighbours 2 Zr at 2.80–2.98 Å, 4 K at 3.39–4.06 Å
Te ×4 at 0.4248 0.1483 0.9989; neighbours 2 Zr at 2.85–3.03 Å, 5 K at 3.37–3.93 Å
Volume 211.5 Å³ per formula unit, formation energy -162 kcal/mol